## Relaxed crystal structure (computed, from a machine-learned potential, ±0.03 eV/atom)

SbCl3F2
Space group I-4 (No. 82), 48 atoms in the conventional cell
Cell: a = 12.763 Å, c = 6.980 Å
Sb ×8 at 0.4535 0.7777 0.7315
Cl ×8 at 0.2954 0.6959 0.7408
Cl ×8 at 0.4367 0.3631 0.7388
Cl ×8 at 0.5392 0.1853 0.4125
F ×8 at 0.4587 0.7972 0.9962
F ×8 at 0.1215 0.5792 0.2512
Volume 142.1 Å³ per formula unit, formation energy -1.454 eV/atom